Relaxed crystal structures (calculated, ±3 kJ/mol per atom)

### AgCoF3
Space group Pm-3m (No. 221), 5 atoms in the conventional cell
Cell: a = 4.239 Å
Co ×1 at 0.0000 0.0000 0.0000
Ag ×1 at 0.5000 0.5000 0.5000; neighbours 6 F at 2.12 Å
F ×3 at 0.0000 0.5000 0.5000; neighbours 2 Ag at 2.12 Å
Volume 76.2 Å³ per formula unit, formation energy −283 kJ/mol

### W2Te3S
Space group P3m1 (No. 156), 12 atoms in the conventional cell
Cell: a = 3.415 Å, c = 36.029 Å
Te ×1 at 0.0000 0.0000 0.7102; neighbours 3 W at 2.70 Å
Te ×1 at 0.3333 0.6667 0.0493; neighbours 3 W at 2.70 Å
Te ×1 at 0.3333 0.6667 0.4108; neighbours 3 W at 2.70 Å
Te ×1 at 0.3333 0.6667 0.1517; neighbours 3 W at 2.70 Å
Te ×1 at 0.3333 0.6667 0.5133; neighbours 3 W at 2.70 Å
Te ×1 at 0.0000 0.0000 0.6078; neighbours 3 W at 2.70 Å
W ×1 at 0.0000 0.0000 0.1004; neighbours 6 Te at 2.70 Å, 6 W at 3.41 Å
W ×1 at 0.0000 0.0000 0.4620; neighbours 6 Te at 2.70 Å, 6 W at 3.41 Å
W ×1 at 0.3333 0.6667 0.2814; neighbours 6 S at 2.47 Å
W ×1 at 0.3333 0.6667 0.6591; neighbours 6 Te at 2.70 Å, 6 W at 3.41 Å
S ×1 at 0.0000 0.0000 0.3226; neighbours 3 W at 2.47 Å
S ×1 at 0.0000 0.0000 0.2401; neighbours 3 W at 2.47 Å
Volume 181.9 Å³ per formula unit, formation energy −138 kJ/mol

Relaxed crystal structures (±1.5 kcal/mol per atom)

### ZnS
Space group P1 (No. 1), 100 atoms in the conventional cell
Cell: a = 12.418 Å, b = 12.825 Å, c = 13.046 Å, α = 87.72 °, β = 84.29 °, γ = 86.08 °
Zn: neighbours 1 to 5 S at 2.16–2.79 Å, 0 to 1 Zn at 2.36–2.48 Å
S: neighbours 0 to 2 S at 2.06–2.12 Å, 1 to 5 Zn at 2.16–2.79 Å
Volume 41.2 Å³ per formula unit, formation energy −28 kcal/mol

---

### Sc2Te5O13
Space group P-1 (No. 2), 40 atoms in the conventional cell
Cell: a = 6.588 Å, b = 8.526 Å, c = 10.397 Å, α = 86.46 °, β = 86.31 °, γ = 74.20 °
Sc ×2 at 0.9904 0.2446 0.7528
Sc ×2 at 0.4485 0.4556 0.8091
Te ×2 at 0.4560 0.9107 0.2977
Te ×2 at 0.8313 0.2019 0.3607
Te ×2 at 0.7324 0.6044 0.5187
Te ×2 at 0.7110 0.1202 0.0223
Te ×2 at 0.8618 0.6386 0.8973
O ×2 at 0.4529 0.1851 0.5204
O ×2 at 0.4774 0.6761 0.0165
O ×2 at 0.3061 0.2329 0.7781
O ×2 at 0.8571 0.4965 0.0891
O ×2 at 0.0642 0.2708 0.2812
O ×2 at 0.3174 0.7468 0.2902
O ×2 at 0.6602 0.4948 0.3849
O ×2 at 0.6472 0.0068 0.8831
O ×2 at 0.0272 0.3523 0.5668
O ×2 at 0.3591 0.7164 0.7692
O ×2 at 0.9540 0.1698 0.9470
O ×2 at 0.9135 0.9885 0.3042
O ×2 at 0.2269 0.5174 0.1864
Volume 280.1 Å³ per formula unit, formation energy −868 kcal/mol

---

### TlMnF3
Space group Pm-3m (No. 221), 5 atoms in the conventional cell
Cell: a = 4.224 Å
Mn ×1 at 0.0000 0.0000 0.0000
Tl ×1 at 0.5000 0.5000 0.5000
F ×3 at 0.5000 0.0000 0.0000
Volume 75.4 Å³ per formula unit, formation energy −291 kcal/mol

---

### U2Zn17
Space group R-3m (No. 166), 57 atoms in the conventional cell
Cell: a = 8.933 Å, c = 13.118 Å
U ×6 at 0.6667 0.3333 0.9972
Zn ×18 at 0.5044 0.0088 0.8480
Zn ×6 at 0.6667 0.3333 0.4335
Zn ×9 at 0.8333 0.6667 0.1667
Zn ×18 at 0.7037 0.7037 0.0000
Volume 302.2 Å³ per formula unit, formation energy −59 kcal/mol

---

### CoHgN6Cl5
Space group P1 (No. 1), 26 atoms in the conventional cell
Cell: a = 5.068 Å, b = 8.463 Å, c = 12.363 Å, α = 100.16 °, β = 96.57 °, γ = 90.16 °
Co ×1 at 0.9658 0.2042 0.7892
Co ×1 at 0.0312 0.7948 0.2044
Hg ×1 at 0.9256 0.3943 0.3454
Hg ×1 at 0.0662 0.7462 0.6764
N ×1 at 0.0878 0.3601 0.9165
N ×1 at 0.9057 0.8672 0.0700
N ×1 at 0.0379 0.6024 0.1048
N ×1 at 0.9669 0.0768 0.8980
N ×1 at 0.7652 0.0551 0.4845
N ×1 at 0.2648 0.8450 0.5073
N ×1 at 0.1234 0.6883 0.3327
N ×1 at 0.8773 0.0205 0.6697
N ×1 at 0.6223 0.2845 0.8016
N ×1 at 0.3730 0.8701 0.1894
N ×1 at 0.8208 0.0423 0.5744
N ×1 at 0.1934 0.7713 0.4218
Cl ×1 at 0.2522 0.3404 0.4769
Cl ×1 at 0.7402 0.6251 0.5387
Cl ×1 at 0.6020 0.3635 0.1971
Cl ×1 at 0.3935 0.7707 0.8242
Cl ×1 at 0.0630 0.2279 0.9910
Cl ×1 at 0.9375 0.6915 0.0048
Cl ×1 at 0.6275 0.7747 0.2636
Cl ×1 at 0.3688 0.1466 0.7312
Cl ×1 at 0.7134 0.3987 0.7047
Cl ×1 at 0.2745 0.0375 0.2819
Volume 259.2 Å³ per formula unit, formation energy 210 kcal/mol

---

### KCuZrF7
Space group Cmcm (No. 63), 80 atoms in the conventional cell
Cell: a = 8.256 Å, b = 12.705 Å, c = 10.029 Å
K ×8 at 0.7393 0.1024 0.7500
Zr ×8 at 0.5000 0.3659 0.9313
Cu ×8 at 0.5000 0.8656 0.5713
F ×16 at 0.7676 0.1271 0.0133
F ×8 at 0.5000 0.7218 0.8851
F ×8 at 0.5000 0.4745 0.1131
F ×8 at 0.8593 0.8647 0.7500
F ×8 at 0.5000 0.2058 0.8893
F ×4 at 0.5000 0.9210 0.7500
F ×4 at 0.5000 0.0000 0.0000
Volume 131.5 Å³ per formula unit, formation energy −741 kcal/mol

---

### Li8Mn5Fe3B8O24
Space group P1 (No. 1), 48 atoms in the conventional cell
Cell: a = 5.165 Å, b = 5.865 Å, c = 15.917 Å, α = 81.11 °, β = 88.97 °, γ = 89.30 °
Li ×1 at 0.8463 0.0696 0.3863
Li ×1 at 0.1542 0.4271 0.1150
Li ×1 at 0.6533 0.1827 0.8616
Li ×1 at 0.3453 0.3205 0.6359
Li ×1 at 0.6545 0.6870 0.3591
Li ×1 at 0.3445 0.8102 0.1426
Li ×1 at 0.8441 0.5669 0.8900
Li ×1 at 0.1559 0.9372 0.6083
Mn ×1 at 0.6693 0.2755 0.0415
Mn ×1 at 0.1708 0.0308 0.7895
Mn ×1 at 0.8291 0.4727 0.7099
Mn ×1 at 0.6720 0.7814 0.5388
Mn ×1 at 0.3271 0.7176 0.9612
Fe ×1 at 0.3396 0.2215 0.4575
Fe ×1 at 0.1612 0.5293 0.2931
Fe ×1 at 0.8375 0.9677 0.2092
B ×1 at 0.3280 0.0407 0.2965
B ×1 at 0.8302 0.2898 0.5443
B ×1 at 0.6715 0.4579 0.2057
B ×1 at 0.1700 0.2122 0.9540
B ×1 at 0.8281 0.7817 0.0500
B ×1 at 0.3281 0.5368 0.7969
B ×1 at 0.1728 0.7143 0.4511
B ×1 at 0.6711 0.9673 0.7018
O ×1 at 0.5890 0.0163 0.3076
O ×1 at 0.1807 0.1723 0.3457
O ×1 at 0.7074 0.1716 0.4874
O ×1 at 0.2846 0.3317 0.0116
O ×1 at 0.7855 0.0865 0.7595
O ×1 at 0.8199 0.3249 0.1578
O ×1 at 0.3235 0.0793 0.9073
O ×1 at 0.0909 0.2674 0.5559
O ×1 at 0.4104 0.4819 0.1943
O ×1 at 0.9097 0.2327 0.9394
O ×1 at 0.6804 0.4207 0.5926
O ×1 at 0.2149 0.4174 0.7390
O ×1 at 0.7958 0.5784 0.2614
O ×1 at 0.3246 0.5804 0.4038
O ×1 at 0.0886 0.7618 0.0638
O ×1 at 0.5881 0.5170 0.8120
O ×1 at 0.9122 0.7364 0.4369
O ×1 at 0.6755 0.9142 0.0975
O ×1 at 0.1735 0.6692 0.8435
O ×1 at 0.2035 0.9229 0.2402
O ×1 at 0.7119 0.6647 0.9921
O ×1 at 0.2888 0.8326 0.5085
O ×1 at 0.8255 0.8342 0.6553
O ×1 at 0.4109 0.9871 0.6871
Volume 476.3 Å³ per formula unit, formation energy −2650 kcal/mol

---

### Li2FeCPO7
Space group P1 (No. 1), 48 atoms in the conventional cell
Cell: a = 6.338 Å, b = 9.145 Å, c = 9.988 Å, α = 63.33 °, β = 89.35 °, γ = 88.45 °
Li ×1 at 0.7495 0.0978 0.5485
Li ×1 at 0.7344 0.1025 0.0433
Li ×1 at 0.9664 0.2724 0.7265
Li ×1 at 0.5359 0.2746 0.2151
Li ×1 at 0.0442 0.7269 0.7724
Li ×1 at 0.0542 0.7372 0.2721
Li ×1 at 0.3131 0.9230 0.9295
Li ×1 at 0.2747 0.8983 0.4530
Fe ×1 at 0.2406 0.3300 0.9407
Fe ×1 at 0.2446 0.3296 0.4352
Fe ×1 at 0.7474 0.6708 0.5618
Fe ×1 at 0.7373 0.6692 0.0687
P ×1 at 0.7452 0.4196 0.9229
P ×1 at 0.7460 0.4158 0.4256
P ×1 at 0.2393 0.5814 0.5779
P ×1 at 0.2461 0.5840 0.0805
C ×1 at 0.2328 0.0480 0.6409
C ×1 at 0.2515 0.0478 0.1461
C ×1 at 0.7819 0.9477 0.8580
C ×1 at 0.7430 0.9510 0.3520
O ×1 at 0.2472 0.0744 0.0066
O ×1 at 0.2493 0.0759 0.5018
O ×1 at 0.7979 0.0857 0.7480
O ×1 at 0.2228 0.1789 0.6603
O ×1 at 0.7155 0.0884 0.2420
O ×1 at 0.2667 0.1794 0.1632
O ×1 at 0.9272 0.2970 0.9379
O ×1 at 0.5496 0.3201 0.9345
O ×1 at 0.9373 0.3117 0.4209
O ×1 at 0.5610 0.2993 0.4568
O ×1 at 0.2226 0.4260 0.7238
O ×1 at 0.7787 0.4597 0.5563
O ×1 at 0.3062 0.4287 0.2210
O ×1 at 0.7393 0.4615 0.0558
O ×1 at 0.1989 0.5386 0.9525
O ×1 at 0.7668 0.5742 0.7776
O ×1 at 0.2102 0.5394 0.4463
O ×1 at 0.7122 0.5715 0.2821
O ×1 at 0.4413 0.6759 0.5579
O ×1 at 0.0655 0.7063 0.5716
O ×1 at 0.0540 0.6739 0.1059
O ×1 at 0.4285 0.7039 0.0352
O ×1 at 0.8036 0.8128 0.8468
O ×1 at 0.2295 0.9074 0.7487
O ×1 at 0.7910 0.8204 0.3378
O ×1 at 0.2400 0.9089 0.2550
O ×1 at 0.7177 0.9258 0.4904
O ×1 at 0.7355 0.9263 0.9929
Volume 129.3 Å³ per formula unit, formation energy −598 kcal/mol